Relaxed crystal structure (calculated, ±0.7 kcal/mol per atom)

Na6Mg4Zr4Si3S9O48
Space group P1 (No. 1), 222 atoms in the conventional cell
Cell: a = 8.774 Å, b = 15.237 Å, c = 22.383 Å, α = 90.34 °, β = 90.07 °, γ = 90.06 °
Na: neighbours 5 to 8 O at 2.23–3.01 Å
Mg: neighbours 6 O at 1.85–2.45 Å
Zr: neighbours 6 O at 1.89–2.26 Å
Si: neighbours 4 O at 1.56–1.69 Å
S: neighbours 4 O at 1.43–1.51 Å
O: neighbours 0 to 1 S at 1.43–1.51 Å, 0 to 1 Mg at 1.85–2.45 Å, 0 to 2 Na at 2.23–3.01 Å, 0 to 1 Zr at 1.89–2.26 Å, 0 to 1 Si at 1.56–1.69 Å
Volume 997.4 Å³ per formula unit, formation energy -4144 kcal/mol